Crystal structures (computed, ±6 kJ/mol per atom)

### RuSn3
Space group P6/mmm (No. 191), 8 atoms in the conventional cell
Cell: a = 8.685 Å, c = 3.099 Å
Sn ×6 at 0.3832 0.1916 0.5000; neighbours 2 Ru at 2.64 Å, 4 Sn at 2.88–3.10 Å
Ru ×2 at 0.6667 0.3333 0.0000; neighbours 6 Sn at 2.64 Å, 2 Ru at 3.10 Å
Volume 101.2 Å³ per formula unit, formation energy 21 kJ/mol

### Ru3Sn7
Space group Im-3m (No. 229), 40 atoms in the conventional cell
Cell: a = 9.316 Å
Sn ×12 at 0.5000 0.0000 0.2500; neighbours 4 Ru at 2.74 Å, 4 Sn at 3.29 Å
Sn ×16 at 0.6610 0.6610 0.3390; neighbours 3 Ru at 2.73 Å, 4 Sn at 2.87–3.00 Å
Ru ×12 at 0.5000 0.8451 0.5000; neighbours 8 Sn at 2.73 Å, 1 Ru at 2.89 Å
Volume 202.1 Å³ per formula unit, formation energy -242 kJ/mol

### TaRu2Sn
Space group Fm-3m (No. 225), 16 atoms in the conventional cell
Cell: a = 6.313 Å
Ta ×4 at 0.5000 0.0000 0.5000; neighbours 8 Ru at 2.73 Å, 6 Sn at 3.16 Å
Sn ×4 at 0.0000 0.0000 0.5000; neighbours 8 Ru at 2.73 Å, 6 Ta at 3.16 Å
Ru ×8 at 0.2500 0.2500 0.2500; neighbours 4 Sn at 2.73 Å, 4 Ta at 2.73 Å, 6 Ru at 3.16 Å
Volume 62.9 Å³ per formula unit, formation energy -136 kJ/mol

### Th3Ru4Sn13
Space group Pm-3n (No. 223), 40 atoms in the conventional cell
Cell: a = 9.652 Å
Th ×6 at 0.7500 0.5000 0.0000; neighbours 12 Sn at 3.39 Å, 4 Ru at 3.41 Å, 2 Th at 4.83 Å
Sn ×2 at 0.5000 0.5000 0.5000; neighbours 12 Sn at 3.31 Å
Sn ×24 at 0.5000 0.6534 0.8062; neighbours 2 Ru at 2.64 Å, 4 Sn at 2.96–3.31 Å, 3 Th at 3.39 Å
Ru ×8 at 0.7500 0.7500 0.7500; neighbours 6 Sn at 2.64 Å, 3 Th at 3.41 Å
Volume 449.6 Å³ per formula unit, formation energy -958 kJ/mol


Crystal structures (±5 kJ/mol per atom)

### TiRu2Sn
Space group Fm-3m (No. 225), 16 atoms in the conventional cell
Cell: a = 6.225 Å
Ti ×4 at 0.0000 0.0000 0.5000; neighbours 8 Ru at 2.70 Å, 6 Sn at 3.11 Å
Sn ×4 at 0.5000 0.0000 0.5000; neighbours 8 Ru at 2.70 Å, 6 Ti at 3.11 Å
Ru ×8 at 0.2500 0.2500 0.7500; neighbours 4 Sn at 2.70 Å, 4 Ti at 2.70 Å, 6 Ru at 3.11 Å
Volume 60.3 Å³ per formula unit, formation energy -255 kJ/mol
Same arrangement of atoms: Hf2NiCu, CaYPd2, MgHf2Re, ZrPd2Zn

### VRu2Sn
Space group P4/mmm (No. 123), 4 atoms in the conventional cell
Cell: a = 4.356 Å, c = 3.121 Å
V ×1 at 0.0000 0.0000 0.0000; neighbours 8 Ru at 2.68 Å, 4 Sn at 3.08 Å, 2 V at 3.12 Å
Sn ×1 at 0.5000 0.5000 0.0000; neighbours 8 Ru at 2.68 Å, 4 V at 3.08 Å, 2 Sn at 3.12 Å
Ru ×2 at 0.0000 0.5000 0.5000; neighbours 4 Sn at 2.68 Å, 4 V at 2.68 Å, 6 Ru at 3.08–3.12 Å
Volume 59.2 Å³ per formula unit, formation energy -81 kJ/mol
Same arrangement of atoms: Zr2TcFe, ZrTaMn2, TiCrTc2, Hf2ReAg